## Crystal structure (computed, machine-learned potential, ±0.7 kcal/mol per atom)

ZnMnPO5
Space group C2/c (No. 15), 32 atoms in the conventional cell
Cell: a = 7.116 Å, b = 8.288 Å, c = 6.807 Å, β = 117.52 °
Mn ×4 at 0.0000 0.0000 0.5000; neighbours 6 O at 1.84–2.21 Å
Zn ×4 at 0.0000 0.6885 0.7500; neighbours 5 O at 1.89–2.20 Å
P ×4 at 0.5000 0.8648 0.7500; neighbours 4 O at 1.52–1.56 Å
O ×8 at 0.4803 0.7604 0.9239; neighbours 1 P at 1.52 Å, 1 Zn at 2.20 Å, 1 Mn at 2.21 Å
O ×8 at 0.1853 0.5119 0.3565; neighbours 1 P at 1.56 Å, 1 Mn at 1.99 Å, 1 Zn at 2.03 Å
O ×4 at 0.5000 0.5835 0.2500; neighbours 2 Mn at 1.84 Å, 1 Zn at 1.89 Å
Volume 89.0 Å³ per formula unit, formation energy -414 kcal/mol


### Al2CO
Space group Pna2_1 (No. 33), 16 atoms in the conventional cell
Cell: a = 5.585 Å, b = 6.244 Å, c = 5.058 Å
Al ×4 at 0.4187 0.3815 0.1028; neighbours 2 C at 1.92 Å, 2 O at 1.94–1.99 Å
Al ×4 at 0.0766 0.3667 0.5994; neighbours 2 C at 1.89–1.91 Å, 2 O at 1.92 Å
C ×4 at 0.3983 0.3766 0.4829; neighbours 4 Al at 1.89–1.93 Å
O ×4 at 0.0794 0.3761 0.9809; neighbours 4 Al at 1.92–1.99 Å
Volume 44.1 Å³ per formula unit, formation energy −141 kcal/mol